Crystal structures (computed, machine-learned potential, ±5 kJ/mol per atom)

SrCuGdSe3
Space group Pnma (No. 62), 24 atoms in the conventional cell
Cell: a = 10.616 Å, b = 4.079 Å, c = 13.441 Å
Sr ×4 at 0.2703 0.7500 0.4989; neighbours 8 Se at 3.09–4.02 Å
Gd ×4 at 0.0135 0.7500 0.2564; neighbours 6 Se at 2.86–2.89 Å
Cu ×4 at 0.2391 0.7500 0.7776; neighbours 4 Se at 2.45–2.50 Å
Se ×4 at 0.2604 0.7500 0.1702; neighbours 2 Cu at 2.50 Å, 2 Gd at 2.86 Å, 2 Sr at 3.09 Å
Se ×4 at 0.0526 0.7500 0.8865; neighbours 1 Cu at 2.46 Å, 2 Gd at 2.89 Å, 3 Sr at 3.16–3.37 Å
Se ×4 at 0.4162 0.7500 0.8944; neighbours 1 Cu at 2.45 Å, 2 Gd at 2.86 Å, 3 Sr at 3.17–4.02 Å
Volume 145.5 Å³ per formula unit, formation energy -1050 kJ/mol

GdCuSi
Space group P-6m2 (No. 187), 3 atoms in the conventional cell
Cell: a = 4.096 Å, c = 3.909 Å
Gd ×1 at 0.0000 0.0000 0.0000; neighbours 6 Cu at 3.07 Å, 6 Si at 3.07 Å, 8 Gd at 3.91–4.10 Å
Cu ×1 at 0.3333 0.6667 0.5000; neighbours 3 Si at 2.36 Å, 6 Gd at 3.07 Å
Si ×1 at 0.6667 0.3333 0.5000; neighbours 3 Cu at 2.36 Å, 6 Gd at 3.07 Å
Volume 56.8 Å³ per formula unit, formation energy -187 kJ/mol
Same arrangement of atoms: DyNiAs, TbNiAs, SmPtP, YPtP

GdCu5Sn
Space group Pnma (No. 62), 28 atoms in the conventional cell
Cell: a = 8.203 Å, b = 4.981 Å, c = 10.503 Å
Gd ×4 at 0.2530 0.7500 0.0603; neighbours 15 Cu at 2.87–3.37 Å, 4 Sn at 3.27–3.39 Å
Cu ×4 at 0.3184 0.7500 0.7434; neighbours 7 Cu at 2.48–2.59 Å, 2 Sn at 2.79 Å, 3 Gd at 3.20–3.37 Å
Cu ×8 at 0.0704 0.4988 0.8112; neighbours 7 Cu at 2.48–2.54 Å, 2 Sn at 2.74–2.77 Å, 3 Gd at 3.22–3.26 Å
Cu ×4 at 0.4169 0.7500 0.5166; neighbours 8 Cu at 2.49–3.06 Å, 1 Sn at 2.82 Å, 3 Gd at 2.87–2.89 Å
Cu ×4 at 0.0603 0.7500 0.6007; neighbours 5 Cu at 2.54–3.06 Å, 3 Sn at 2.62–3.01 Å, 3 Gd at 2.95–3.04 Å
Sn ×4 at 0.1382 0.7500 0.3591; neighbours 10 Cu at 2.62–3.01 Å, 4 Gd at 3.27–3.39 Å
Volume 107.3 Å³ per formula unit, formation energy -204 kJ/mol

GdYCu2
Space group Fm-3m (No. 225), 16 atoms in the conventional cell
Cell: a = 6.950 Å
Gd ×4 at 0.0000 0.5000 0.0000; neighbours 8 Cu at 3.01 Å, 6 Y at 3.48 Å
Y ×4 at 0.5000 0.0000 0.5000; neighbours 8 Cu at 3.01 Å, 6 Gd at 3.48 Å
Cu ×8 at 0.2500 0.2500 0.7500; neighbours 4 Y at 3.01 Å, 4 Gd at 3.01 Å
Volume 83.9 Å³ per formula unit, formation energy -74 kJ/mol
Same arrangement of atoms: TbAu2Sn, NaPmTe2, CaSmCd2, NaLaHg2

GdYCu4
Space group Imm2 (No. 44), 12 atoms in the conventional cell
Cell: a = 4.310 Å, b = 6.825 Å, c = 7.299 Å
Gd ×2 at 0.0000 0.0000 0.5439; neighbours 12 Cu at 2.96–3.12 Å, 6 Y at 3.47–4.80 Å, 2 Gd at 4.31 Å
Y ×2 at 0.5000 0.0000 0.9569; neighbours 12 Cu at 2.96–3.12 Å, 6 Gd at 3.47–4.80 Å, 2 Y at 4.31 Å
Cu ×4 at 0.5000 0.6968 0.6648; neighbours 4 Cu at 2.49–2.69 Å, 3 Y at 2.96 Å, 3 Gd at 3.08–3.12 Å
Cu ×4 at 0.5000 0.8025 0.3346; neighbours 4 Cu at 2.49–2.70 Å, 3 Gd at 2.96 Å, 3 Y at 3.07–3.12 Å
Volume 107.4 Å³ per formula unit, formation energy -130 kJ/mol

CuGe3
Space group C2/m (No. 12), 16 atoms in the conventional cell
Cell: a = 6.769 Å, b = 3.857 Å, c = 10.620 Å, β = 90.52 °
Cu ×4 at 0.1681 0.5000 0.1690; neighbours 7 Ge at 2.45–2.60 Å
Ge ×4 at 0.1647 0.5000 0.9245; neighbours 4 Cu at 2.45–2.60 Å, 3 Ge at 2.75 Å
Ge ×4 at 0.3332 0.0000 0.4322; neighbours 6 Ge at 2.66–2.73 Å
Ge ×4 at 0.0009 0.0000 0.2854; neighbours 3 Cu at 2.56 Å, 3 Ge at 2.72 Å
Volume 69.3 Å³ per formula unit, formation energy 105 kJ/mol

Cu3Ge
Space group P-6m2 (No. 187), 4 atoms in the conventional cell
Cell: a = 2.712 Å, c = 8.171 Å
Cu ×1 at 0.0000 0.0000 0.0000; neighbours 12 Cu at 2.54–2.71 Å
Cu ×2 at 0.6667 0.3333 0.2447; neighbours 9 Cu at 2.54–2.71 Å, 3 Ge at 2.61 Å
Ge ×1 at 0.0000 0.0000 0.5000; neighbours 6 Cu at 2.61 Å, 6 Ge at 2.71 Å
Volume 52.0 Å³ per formula unit, formation energy 52 kJ/mol
Same arrangement of atoms: Er3Th, MoRh3, Ag3Sn, Mg3Sb

CuGe3
Space group Cm (No. 8), 8 atoms in the conventional cell
Cell: a = 4.972 Å, b = 10.768 Å, c = 3.272 Å, β = 128.39 °
Cu ×2 at 0.6311 0.5000 0.9899; neighbours 6 Ge at 2.46–2.67 Å, 2 Cu at 3.27 Å
Ge ×4 at 0.3623 0.7927 0.4986; neighbours 1 Cu at 2.59 Å, 5 Ge at 2.62–2.76 Å
Ge ×2 at 0.6448 0.0000 0.0122; neighbours 4 Cu at 2.46–2.67 Å, 2 Ge at 2.62 Å
Volume 68.7 Å³ per formula unit, formation energy 118 kJ/mol

---

Crystal structures (±1.2 kcal/mol per atom)

### CuYbSe2
Space group P3m1 (No. 156), 4 atoms in the conventional cell
Cell: a = 4.020 Å, c = 6.373 Å
Yb ×1 at 0.6667 0.3333 0.9874; neighbours 6 Se at 2.75–2.87 Å
Cu ×1 at 0.0000 0.0000 0.3789; neighbours 4 Se at 2.40–2.46 Å
Se ×1 at 0.0000 0.0000 0.7559; neighbours 1 Cu at 2.40 Å, 3 Yb at 2.75 Å
Se ×1 at 0.3333 0.6667 0.2527; neighbours 3 Cu at 2.46 Å, 3 Yb at 2.87 Å
Volume 89.2 Å³ per formula unit, formation energy -118 kcal/mol

### Cu7Si2
Space group P-3m1 (No. 164), 9 atoms in the conventional cell
Cell: a = 4.057 Å, c = 7.463 Å
Cu ×2 at 0.3333 0.6667 0.6152; neighbours 4 Si at 2.48–2.53 Å, 10 Cu at 2.50–2.91 Å
Cu ×2 at 0.3333 0.6667 0.9534; neighbours 4 Si at 2.41–2.90 Å, 10 Cu at 2.44–2.85 Å
Cu ×2 at 0.0000 0.0000 0.8292; neighbours 11 Cu at 2.46–2.85 Å, 3 Si at 2.47 Å
Cu ×1 at 0.0000 0.0000 0.5000; neighbours 8 Cu at 2.46–2.50 Å, 6 Si at 2.88 Å
Si ×2 at 0.3333 0.6667 0.2760; neighbours 14 Cu at 2.41–2.90 Å
Volume 106.4 Å³ per formula unit, formation energy -6 kcal/mol

### Cu3Si
Space group P6_3/mmc (No. 194), 8 atoms in the conventional cell
Cell: a = 5.160 Å, c = 4.101 Å
Cu ×6 at 0.1678 0.3357 0.2500; neighbours 4 Si at 2.53–2.58 Å, 8 Cu at 2.54–2.60 Å
Si ×2 at 0.3333 0.6667 0.7500; neighbours 12 Cu at 2.53–2.58 Å
Volume 47.3 Å³ per formula unit, formation energy -4 kcal/mol

---

Cu3X (P6_3/mmc), X = Al, Ga and In (±5 kJ/mol per atom)

compound,a (Å),c (Å),volume per formula unit (Å³),formation energy from the elements (kJ/mol)
Cu3Al,5.179,4.214,49.0,-72
Cu3Ga,5.185,4.212,49.0,-57
Cu3In,5.405,4.336,54.9,-33